Crystal structures (computed, from a machine-learned potential, ±0.05 eV per atom)

### BeSiO3
Space group Cm (No. 8), 10 atoms in the conventional cell
Cell: a = 9.801 Å, b = 2.774 Å, c = 4.331 Å, β = 115.98 °
Be ×2; neighbours 4 O at 1.52–1.77 Å
Si ×2; neighbours 4 O at 1.55–1.68 Å
O ×2; neighbours 1 Be at 1.52 Å, 1 Si at 1.55 Å
O ×2; neighbours 2 Si at 1.68 Å, 1 Be at 1.77 Å
O ×2; neighbours 1 Si at 1.62 Å, 2 Be at 1.65 Å
Volume 52.9 Å³ per formula unit, formation energy -15.16 eV per formula unit

### NiH4I2O8
Space group Pbca (No. 61), 60 atoms in the conventional cell
Cell: a = 6.572 Å, b = 9.108 Å, c = 12.069 Å
Ni ×4; neighbours 6 O at 2.04 Å
H ×8; neighbours 1 O at 0.97 Å
H ×8; neighbours 1 O at 0.98 Å
I ×8; neighbours 3 O at 1.80 Å
O ×8; neighbours 1 I at 1.81 Å, 1 Ni at 2.04 Å
O ×8; neighbours 1 I at 1.80 Å
O ×8; neighbours 1 I at 1.81 Å, 1 Ni at 2.05 Å
O ×8; neighbours 2 H at 0.97 Å, 1 Ni at 2.05 Å
Volume 180.6 Å³ per formula unit, formation energy -12.07 eV per formula unit

### Tb12Mn5C15
Space group P-62m (No. 189), 32 atoms in the conventional cell
Cell: a = 10.461 Å, c = 5.050 Å
Tb ×3; neighbours 4 C at 2.52 Å, 4 Mn at 3.18 Å, 9 Tb at 3.46–3.89 Å
Tb ×6; neighbours 6 C at 2.37–2.81 Å, 4 Mn at 3.02–4.29 Å, 9 Tb at 3.38–3.74 Å
Tb ×3; neighbours 8 C at 2.54–2.75 Å, 4 Mn at 3.11–3.85 Å, 11 Tb at 3.69–3.89 Å
Mn ×3; neighbours 3 C at 1.82–1.93 Å, 2 Mn at 2.74 Å, 10 Tb at 3.02–4.29 Å
Mn ×2; neighbours 3 C at 1.79 Å, 9 Tb at 3.11–3.19 Å
C ×3; neighbours 1 C at 1.35 Å, 1 Mn at 1.82 Å, 4 Tb at 2.44–2.75 Å
C ×3; neighbours 2 Mn at 1.93 Å, 4 Tb at 2.37–2.52 Å
C ×3; neighbours 1 C at 1.35 Å, 6 Tb at 2.54–2.81 Å
C ×6; neighbours 1 Mn at 1.79 Å, 5 Tb at 2.52–2.73 Å
Volume 478.6 Å³ per formula unit, formation energy -13.51 eV per formula unit

### TlAgO2
Space group P6_3/mmc (No. 194), 8 atoms in the conventional cell
Cell: a = 3.393 Å, c = 12.706 Å
Tl ×2; neighbours 6 O at 2.25 Å
Ag ×2; neighbours 2 O at 2.07 Å
O ×4; neighbours 1 Ag at 2.07 Å, 3 Tl at 2.25 Å
Volume 63.3 Å³ per formula unit, formation energy -2.34 eV per formula unit
Same arrangement of atoms: GdYO2, CuInO2, CuScO2, AgYO2

### Na2Al2H6Si3O13
Space group Cc (No. 9), 104 atoms in the conventional cell
Cell: a = 6.453 Å, b = 19.665 Å, c = 9.732 Å, β = 109.21 °
Na ×4; neighbours 6 O at 2.30–2.97 Å
Na ×4; neighbours 5 O at 2.35–2.56 Å
Al ×4; neighbours 4 O at 1.72–1.77 Å
Al ×4; neighbours 4 O at 1.73–1.76 Å
Si ×4; neighbours 4 O at 1.59–1.64 Å
Si ×4; neighbours 4 O at 1.60–1.63 Å
Si ×4; neighbours 4 O at 1.60–1.65 Å
H ×4; neighbours 1 O at 0.97 Å
H ×4; neighbours 1 O at 0.97 Å
H ×4; neighbours 1 O at 0.97 Å
H ×4; neighbours 1 O at 0.98 Å
H ×4; neighbours 1 O at 0.97 Å
H ×4; neighbours 1 O at 0.96 Å
O ×4; neighbours 1 Si at 1.62 Å, 1 Al at 1.77 Å, 1 Na at 2.51 Å
O ×4; neighbours 1 Si at 1.59 Å, 1 Al at 1.74 Å
O ×4; neighbours 1 Si at 1.60 Å, 1 Al at 1.72 Å, 1 Na at 2.97 Å
O ×4; neighbours 1 Si at 1.60 Å, 1 Al at 1.73 Å, 1 Na at 2.39 Å
O ×4; neighbours 1 Si at 1.61 Å, 1 Al at 1.73 Å, 1 Na at 2.76 Å
O ×4; neighbours 1 Si at 1.62 Å, 1 Al at 1.76 Å
O ×4; neighbours 1 Si at 1.62 Å, 1 Al at 1.75 Å, 1 Na at 2.56 Å
O ×4; neighbours 1 Si at 1.60 Å, 1 Al at 1.73 Å
O ×4; neighbours 2 Si at 1.61–1.63 Å
O ×4; neighbours 2 Si at 1.64 Å, 1 Na at 2.43 Å
O ×4; neighbours 2 H at 0.97 Å, 2 Na at 2.30–2.43 Å
O ×4; neighbours 2 H at 0.97 Å, 2 Na at 2.35 Å
O ×4; neighbours 2 H at 0.96 Å, 1 Na at 2.30 Å
Volume 291.6 Å³ per formula unit, formation energy -63.13 eV per formula unit

### Mg2Sb
Space group P2_1/m (No. 11), 6 atoms in the conventional cell
Cell: a = 4.435 Å, b = 4.346 Å, c = 7.432 Å, β = 99.04 °
Mg ×2; neighbours 5 Sb at 2.94–3.19 Å, 6 Mg at 3.17–3.49 Å
Mg ×2; neighbours 4 Sb at 2.88–3.15 Å, 8 Mg at 3.03–3.47 Å
Sb ×2; neighbours 9 Mg at 2.88–3.19 Å
Volume 70.7 Å³ per formula unit, formation energy -0.89 eV per formula unit

### MgNiSnP2O9
Space group Pnma (No. 62), 56 atoms in the conventional cell
Cell: a = 14.207 Å, b = 6.324 Å, c = 7.469 Å
Mg ×4; neighbours 4 O at 2.01–2.09 Å
Ni ×4; neighbours 6 O at 2.04–2.09 Å
Sn ×4; neighbours 6 O at 1.95–2.21 Å
P ×4; neighbours 4 O at 1.52 Å
P ×4; neighbours 4 O at 1.53–1.56 Å
O ×8; neighbours 1 P at 1.53 Å, 1 Ni at 2.09 Å, 1 Mg at 2.09 Å
O ×4; neighbours 1 P at 1.52 Å, 2 Ni at 2.08 Å
O ×4; neighbours 1 Sn at 1.95 Å, 2 Ni at 2.04 Å, 1 Mg at 2.08 Å
O ×4; neighbours 1 P at 1.55 Å, 1 Mg at 2.01 Å, 1 Sn at 2.21 Å
O ×8; neighbours 1 P at 1.53 Å, 1 Sn at 2.01 Å
O ×4; neighbours 1 P at 1.56 Å, 1 Sn at 2.05 Å
O ×4; neighbours 1 P at 1.52 Å, 1 Sn at 1.97 Å
Volume 167.8 Å³ per formula unit, formation energy -32.73 eV per formula unit

### TbFe2
Space group Fd-3m (No. 227), 24 atoms in the conventional cell
Cell: a = 7.310 Å
Tb ×8; neighbours 12 Fe at 3.03 Å, 4 Tb at 3.17 Å
Fe ×16; neighbours 6 Fe at 2.58 Å, 6 Tb at 3.03 Å
Volume 48.8 Å³ per formula unit, formation energy -0.17 eV per formula unit
Same arrangement of atoms: MgZn2, ZrW2, NdIr2, GdRh2